# Crystal structures of MgFe4Te2O12 (computed, from a machine-learned potential, ±12 kJ/mol)

A) P2, 203.1 Å³ per formula unit, relative energy 0.0 kJ/mol
   Mg: 6 O at 1.91–2.29 Å
   Fe: 6 O at 1.98–2.15 Å
   Te: 6 O at 1.89–1.96 Å
   O: 0 to 1 Mg at 1.91–2.29 Å, 1 Te at 1.89–1.96 Å, 2 Fe at 1.98–2.15 Å

B) Amm2, 232.9 Å³ per formula unit, relative energy 111.4 kJ/mol
   Mg: 4 O at 1.93 Å
   Fe: 5 to 6 O at 1.81–2.24 Å
   Te: 5 to 6 O at 1.85–1.95 Å
   O: 0 to 1 Te at 1.85–1.95 Å, 0 to 1 Mg at 1.93 Å, 1 to 2 Fe at 1.81–2.24 Å